## Relaxed crystal structures (calculated, ±1.2 kcal/mol per atom)

Na3Ca4Nb2P3S6O36
Space group P3c1 (No. 158), 108 atoms in the conventional cell
Cell: a = 8.814 Å, c = 22.972 Å
Na ×2 at 0.0000 0.0000 0.4874; neighbours 6 O at 2.41 Å
Na ×2 at 0.6667 0.3333 0.8256; neighbours 6 O at 2.59–2.68 Å
Na ×2 at 0.3333 0.6667 0.1772; neighbours 6 O at 2.51–2.78 Å
Ca ×2 at 0.0000 0.0000 0.3489; neighbours 6 O at 2.24–2.28 Å
Ca ×2 at 0.0000 0.0000 0.6420; neighbours 6 O at 2.38–2.44 Å
Ca ×2 at 0.6667 0.3333 0.6805; neighbours 6 O at 2.25–2.29 Å
Ca ×2 at 0.3333 0.6667 0.0319; neighbours 6 O at 2.19–2.36 Å
Nb ×2 at 0.6667 0.3333 0.9731; neighbours 6 O at 1.93–2.00 Å
Nb ×2 at 0.3333 0.6667 0.3270; neighbours 6 O at 1.88–2.08 Å
P ×6 at 0.6240 0.6627 0.9236; neighbours 4 O at 1.47–1.61 Å
S ×6 at 0.3068 0.9890 0.2532; neighbours 4 O at 1.45–1.52 Å
S ×6 at 0.9425 0.3116 0.5773; neighbours 4 O at 1.45–1.53 Å
O ×6 at 0.2495 0.0422 0.3045; neighbours 1 S at 1.45 Å, 1 Ca at 2.28 Å
O ×6 at 0.7658 0.9649 0.7023; neighbours 1 S at 1.45 Å, 1 Ca at 2.38 Å
O ×6 at 0.8164 0.2447 0.6244; neighbours 1 S at 1.45 Å, 1 Ca at 2.25 Å
O ×6 at 0.4773 0.3242 0.0235; neighbours 1 S at 1.53 Å, 1 Nb at 2.00 Å
O ×6 at 0.5363 0.6649 0.9778; neighbours 1 P at 1.47 Å, 1 Ca at 2.19 Å
O ×6 at 0.1353 0.6319 0.3690; neighbours 1 P at 1.61 Å, 1 Nb at 1.88 Å
O ×6 at 0.0189 0.8172 0.4122; neighbours 1 P at 1.48 Å, 1 Ca at 2.24 Å, 1 Na at 2.43 Å
O ×6 at 0.0017 0.1882 0.5639; neighbours 1 S at 1.46 Å, 1 Na at 2.41 Å, 1 Ca at 2.44 Å
O ×6 at 0.6186 0.1120 0.7435; neighbours 1 S at 1.46 Å, 1 Ca at 2.29 Å, 1 Na at 2.59 Å
O ×6 at 0.6389 0.4913 0.9216; neighbours 1 P at 1.58 Å, 1 Nb at 1.93 Å, 1 Na at 2.68 Å
O ×6 at 0.3965 0.4851 0.0906; neighbours 1 S at 1.46 Å, 1 Ca at 2.36 Å, 1 Na at 2.78 Å
O ×6 at 0.2903 0.8117 0.2647; neighbours 1 S at 1.52 Å, 1 Nb at 2.08 Å, 1 Na at 2.51 Å
Volume 772.8 Å³ per formula unit, formation energy -2949 kcal/mol

---

Cu4H18C6S3I4
Space group Cmce (No. 64), 280 atoms in the conventional cell
Cell: a = 12.882 Å, b = 29.292 Å, c = 10.626 Å
Cu ×8 at 0.0000 0.0766 0.8875; neighbours 2 S at 2.30–2.36 Å, 2 I at 2.62 Å
Cu ×8 at 0.0000 0.0687 0.1394; neighbours 1 S at 2.31 Å, 3 I at 2.67–2.72 Å
Cu ×16 at 0.8960 0.1451 0.1606; neighbours 1 S at 2.32 Å, 3 I at 2.63–2.67 Å
H ×16 at 0.6071 0.4787 0.6154; neighbours 1 C at 1.09 Å
H ×16 at 0.1766 0.0094 0.7327; neighbours 1 C at 1.09 Å
H ×16 at 0.1000 0.0400 0.6214; neighbours 1 C at 1.09 Å
H ×16 at 0.0942 0.1905 0.6574; neighbours 1 C at 1.09 Å
H ×16 at 0.1763 0.1435 0.6944; neighbours 1 C at 1.09 Å
H ×16 at 0.1176 0.1758 0.8186; neighbours 1 C at 1.09 Å
H ×16 at 0.6355 0.2373 0.1814; neighbours 1 C at 1.09 Å
H ×16 at 0.6673 0.1980 0.0598; neighbours 1 C at 1.09 Å
H ×16 at 0.7603 0.2402 0.1053; neighbours 1 C at 1.09 Å
C ×16 at 0.1066 0.0087 0.6759; neighbours 3 H at 1.09 Å, 1 S at 1.80 Å
C ×16 at 0.1080 0.1627 0.7234; neighbours 3 H at 1.09 Å, 1 S at 1.80 Å
C ×16 at 0.6980 0.2180 0.1377; neighbours 3 H at 1.09 Å, 1 S at 1.80 Å
S ×8 at 0.0000 0.0051 0.7845; neighbours 2 C at 1.80 Å, 2 Cu at 2.31–2.36 Å
S ×8 at 0.0000 0.1239 0.7149; neighbours 2 C at 1.80 Å, 1 Cu at 2.30 Å
S ×8 at 0.7500 0.1783 0.2500; neighbours 2 C at 1.80 Å, 2 Cu at 2.32 Å
I ×16 at 0.8242 0.0804 0.0108; neighbours 3 Cu at 2.62–2.67 Å
I ×8 at 0.0000 0.1148 0.3611; neighbours 3 Cu at 2.67–2.72 Å
I ×8 at 0.0000 0.2124 0.0549; neighbours 2 Cu at 2.63 Å
Volume 501.2 Å³ per formula unit, formation energy -188 kcal/mol